Crystal structures (calculated, machine-learned potential, ±0.03 eV per atom)

### ZnAl2S4
Space group P3m1 (No. 156), 7 atoms in the conventional cell
Cell: a = 3.651 Å, c = 11.678 Å
Al ×1 at 0.6667 0.3333 0.9255; neighbours 4 S at 2.23–2.27 Å
Al ×1 at 0.3333 0.6667 0.6159; neighbours 6 S at 2.39–2.52 Å
Zn ×1 at 0.0000 0.0000 0.3016; neighbours 4 S at 2.24–2.55 Å
S ×1 at 0.0000 0.0000 0.9973; neighbours 3 Al at 2.27 Å
S ×1 at 0.0000 0.0000 0.5198; neighbours 3 Al at 2.39 Å, 1 Zn at 2.55 Å
S ×1 at 0.6667 0.3333 0.7343; neighbours 4 Al at 2.23–2.52 Å
S ×1 at 0.6667 0.3333 0.2377; neighbours 3 Zn at 2.24 Å
Volume 134.8 Å³ per formula unit, formation energy -8.04 eV per formula unit

---

### ZnAl4S7
Space group Pmn2_1 (No. 31), 24 atoms in the conventional cell
Cell: a = 14.868 Å, b = 6.358 Å, c = 6.060 Å
Al ×4 at 0.1246 0.6510 0.5764; neighbours 4 S at 2.18–2.29 Å
Al ×4 at 0.2426 0.1747 0.5753; neighbours 4 S at 2.18–2.30 Å
Zn ×2 at 0.5000 0.2492 0.6137; neighbours 3 S at 2.25 Å
S ×4 at 0.3690 0.3309 0.4491; neighbours 1 Zn at 2.25 Å, 2 Al at 2.26 Å
S ×4 at 0.1214 0.3287 0.4548; neighbours 2 Al at 2.18 Å
S ×4 at 0.2470 0.8353 0.4531; neighbours 3 Al at 2.28 Å
S ×2 at 0.5000 0.1649 0.9757; neighbours 1 Zn at 2.26 Å, 2 Al at 2.28 Å
Volume 286.5 Å³ per formula unit, formation energy -14.47 eV per formula unit

Crystal structures (±0.05 eV per atom)

### AlSb
Space group F-43m (No. 216), 8 atoms in the conventional cell
Cell: a = 6.130 Å
Al ×4; neighbours 4 Sb at 2.65 Å
Sb ×4; neighbours 4 Al at 2.65 Å
Volume 57.6 Å³ per formula unit, formation energy -0.54 eV per formula unit
Same arrangement of atoms: MgTe, TlN, SnS, HfN

### AlSb
Space group P6_3mc (No. 186), 4 atoms in the conventional cell
Cell: a = 4.323 Å, c = 7.120 Å
Al ×2; neighbours 4 Sb at 2.65 Å
Sb ×2; neighbours 4 Al at 2.65 Å
Volume 57.6 Å³ per formula unit, formation energy -0.53 eV per formula unit
Same arrangement of atoms: SiGe, CoO, AlAs, AgI

### Sr3AlSb3
Space group Cmce (No. 64), 56 atoms in the conventional cell
Cell: a = 20.332 Å, b = 6.868 Å, c = 13.448 Å
Sr ×8; neighbours 6 Sb at 3.31–3.63 Å, 2 Al at 3.39 Å, 7 Sr at 4.42–4.74 Å
Sr ×16; neighbours 1 Al at 3.27 Å, 6 Sb at 3.33–3.65 Å, 9 Sr at 4.41–4.74 Å
Al ×8; neighbours 4 Sb at 2.67–2.70 Å, 4 Sr at 3.27–3.39 Å
Sb ×8; neighbours 2 Al at 2.70 Å, 6 Sr at 3.31–3.65 Å
Sb ×16; neighbours 1 Al at 2.67 Å, 6 Sr at 3.33–3.55 Å
Volume 234.7 Å³ per formula unit, formation energy -7.31 eV per formula unit

### Sr5Al2Sb6
Space group Pnma (No. 62), 52 atoms in the conventional cell
Cell: a = 12.075 Å, b = 10.302 Å, c = 13.348 Å
Sr ×8; neighbours 8 Sb at 3.36–4.01 Å, 1 Al at 3.58 Å, 7 Sr at 4.08–4.70 Å
Sr ×4; neighbours 7 Sb at 3.16–3.81 Å, 8 Sr at 4.13–4.57 Å
Sr ×8; neighbours 6 Sb at 3.21–3.44 Å, 2 Al at 3.64–3.77 Å, 6 Sr at 4.08–4.61 Å
Al ×4; neighbours 4 Sb at 2.64–2.75 Å, 2 Sr at 3.77 Å
Al ×4; neighbours 4 Sb at 2.65–2.74 Å, 4 Sr at 3.58–3.64 Å
Sb ×4; neighbours 1 Al at 2.64 Å, 6 Sr at 3.32–3.81 Å
Sb ×8; neighbours 2 Al at 2.65–2.69 Å, 5 Sr at 3.16–4.01 Å
Sb ×4; neighbours 1 Sb at 2.90 Å, 8 Sr at 3.44–3.80 Å
Sb ×4; neighbours 2 Al at 2.68–2.75 Å, 5 Sr at 3.34–3.59 Å
Sb ×4; neighbours 1 Al at 2.74 Å, 1 Sb at 2.90 Å, 6 Sr at 3.40–3.55 Å
Volume 415.1 Å³ per formula unit, formation energy -12.47 eV per formula unit

### V6AlSb
Space group Pm-3 (No. 200), 8 atoms in the conventional cell
Cell: a = 4.878 Å
Al ×1; neighbours 12 V at 2.71 Å
V ×6; neighbours 10 V at 2.35–2.99 Å, 2 Al at 2.71 Å, 2 Sb at 2.75 Å
Sb ×1; neighbours 12 V at 2.75 Å
Volume 116.1 Å³ per formula unit, formation energy -1.76 eV per formula unit
Same arrangement of atoms: V6AlGa, Nb6AlGe, Nb6GaSn, Nb6PdPt

### Zr10Al3Sb3
Space group P-62m (No. 189), 16 atoms in the conventional cell
Cell: a = 8.307 Å, c = 5.686 Å
Zr ×4; neighbours 8 Zr at 2.77–3.52 Å, 3 Al at 2.92 Å, 3 Sb at 2.93 Å
Zr ×3; neighbours 3 Al at 2.84–3.00 Å, 2 Sb at 3.10 Å, 10 Zr at 3.47–3.58 Å
Zr ×3; neighbours 3 Sb at 2.88–2.98 Å, 2 Al at 3.09 Å, 10 Zr at 3.50 Å
Al ×3; neighbours 9 Zr at 2.84–3.09 Å
Sb ×3; neighbours 9 Zr at 2.88–3.10 Å
Volume 339.8 Å³ per formula unit, formation energy -10.79 eV per formula unit
Same arrangement of atoms: Mn10Si3Ge3, Zr10Ga3Sb3, Hf10Al3Si3, V10Si3Ge3

### ScAl3
Space group I4/mmm (No. 139), 8 atoms in the conventional cell
Cell: a = 4.004 Å, c = 8.778 Å
Sc ×2; neighbours 12 Al at 2.83–2.97 Å, 4 Sc at 4.00 Å
Al ×4; neighbours 8 Al at 2.83–2.97 Å, 4 Sc at 2.97 Å
Al ×2; neighbours 4 Sc at 2.83 Å, 8 Al at 2.97 Å
Volume 70.4 Å³ per formula unit, formation energy -1.48 eV per formula unit

### Sc3Al
Space group P6_3/mmc (No. 194), 8 atoms in the conventional cell
Cell: a = 6.315 Å, c = 5.026 Å
Sc ×6; neighbours 4 Al at 3.08–3.16 Å, 8 Sc at 3.08–3.23 Å
Al ×2; neighbours 12 Sc at 3.08–3.16 Å
Volume 86.8 Å³ per formula unit, formation energy -1.10 eV per formula unit
Same arrangement of atoms: Sr3Ho, ZnSn3, Ac3Eu, GdEr3